Median bond lengths in relaxed crystals (computed)

- Y–Br: neighbours 5, average length, median 2.92 Å, average length, middle 80% 2.90–3.00 Å, crystals 7, example NiY6Br10
- Y–Br: neighbours 6, average length, median 2.76 Å, average length, middle 80% 2.74–2.79 Å, crystals 48, example Y5RuBr9
- Y–Br: neighbours 7, average length, median 2.90 Å, average length, middle 80% 2.82–2.96 Å, crystals 6, example Ba3Y2Br12

{"bond": "Ba–Br", "neighbours": "8", "average length, median (Å)": "3.32", "average length, middle 80% (Å)": "3.27–3.39", "crystals": "18", "example": "Ba9Pr6Br34"}
{"bond": "Ba–Br", "neighbours": "9", "average length, median (Å)": "3.35", "average length, middle 80% (Å)": "3.33–3.52", "crystals": "8", "example": "BaFe2Br8"}

bond,neighbours,"average length, median (Å)","average length, middle 80% (Å)",crystals,example
Y–I,3,3.22,3.10–3.25,5,Y3RuI3
Y–I,5,3.15,3.13–3.24,11,Y4RuI5
Y–I,6,2.98,2.97–3.02,46,Sr2YI7
Y–I,7,3.15,3.11–3.21,6,Ba6YI15

bond      neighbours  average length, median (Å)  average length, middle 80% (Å)  crystals  example
Pu(VI)–O  6           2.03                        2.02–2.05                       4         Ba2ZnPuO6

bond,neighbours,"average length, median (Å)","average length, middle 80% (Å)",crystals,example
Zr–Cl,5,2.60,2.54–2.69,19,FeZr6Cl15
Zr–Cl,6,2.47,2.46–2.57,23,ZrSe2Cl12

- Co(III)–N: neighbours 4, average length, median 1.92 Å, average length, middle 80% 1.84–1.94 Å, crystals 9, example Ca3Co2N4